## Crystal structures (calculated, ±6 kJ/mol per atom)

Tm3Ni6Al2
Space group Im-3m (No. 229), 44 atoms in the conventional cell
Cell: a = 8.809 Å
Tm ×12 at 0.0000 0.0000 0.7089
Al ×8 at 0.7500 0.7500 0.2500
Ni ×24 at 0.8350 0.8350 0.5000
Volume 170.9 Å³ per formula unit, formation energy -614 kJ/mol
Same arrangement of atoms: Tm3Ni6Si2, Nd3Ni6Si2, Dy3Ni6Al2, Sm3Ni6Ga2

TmNiAl4
Space group Cmcm (No. 63), 24 atoms in the conventional cell
Cell: a = 4.021 Å, b = 15.234 Å, c = 6.556 Å
Tm ×4 at 0.5000 0.3811 0.7500
Al ×4 at 0.0000 0.5000 0.0000
Al ×4 at 0.0000 0.0751 0.7500
Al ×8 at 0.5000 0.1878 0.9480
Ni ×4 at 0.0000 0.2264 0.7500
Volume 100.4 Å³ per formula unit, formation energy -326 kJ/mol

TmNiAl2
Space group Cmcm (No. 63), 16 atoms in the conventional cell
Cell: a = 4.037 Å, b = 9.909 Å, c = 6.828 Å
Tm ×4 at 0.0000 0.0636 0.7500
Al ×8 at 0.0000 0.3474 0.5538
Ni ×4 at 0.0000 0.2146 0.2500
Volume 68.3 Å³ per formula unit, formation energy -258 kJ/mol

TmNi4Al
Space group Cmmm (No. 65), 12 atoms in the conventional cell
Cell: a = 4.949 Å, b = 8.346 Å, c = 4.004 Å
Tm ×2 at 0.0000 0.0000 0.5000
Al ×2 at 0.5000 0.0000 0.0000
Ni ×4 at 0.0000 0.3314 0.5000
Ni ×4 at 0.2500 0.7500 0.0000
Volume 82.7 Å³ per formula unit, formation energy -298 kJ/mol

TmNiAl
Space group Amm2 (No. 38), 24 atoms in the conventional cell
Cell: a = 8.394 Å, b = 5.320 Å, c = 9.100 Å
Tm ×4 at 0.7961 0.5000 0.8333
Tm ×4 at 0.6768 0.5000 0.1686
Al ×4 at 0.7372 0.5000 0.4960
Al ×4 at 0.0000 0.7452 0.0873
Ni ×2 at 0.0000 0.5000 0.3335
Ni ×4 at 0.5000 0.2542 0.9150
Ni ×2 at 0.5000 0.5000 0.6665
Volume 50.8 Å³ per formula unit, formation energy -162 kJ/mol

U3Ni5Al19
Space group Cmcm (No. 63), 108 atoms in the conventional cell
Cell: a = 4.062 Å, b = 15.837 Å, c = 26.913 Å
U ×4 at 0.5000 0.1153 0.7500
U ×8 at 0.5000 0.3331 0.6357
Al ×8 at 0.5000 0.0925 0.9629
Al ×8 at 0.0000 0.2244 0.6938
Al ×8 at 0.5000 0.0780 0.2986
Al ×8 at 0.5000 0.2916 0.4107
Al ×8 at 0.5000 0.2641 0.5292
Al ×8 at 0.5000 0.0372 0.3987
Al ×8 at 0.5000 0.1308 0.8642
Al ×8 at 0.0000 0.0681 0.4691
Al ×8 at 0.0000 0.0367 0.6745
Al ×4 at 0.5000 0.3060 0.7500
Ni ×4 at 0.5000 0.4546 0.7500
Ni ×8 at 0.5000 0.1598 0.4581
Ni ×8 at 0.5000 0.4473 0.4155
Volume 432.8 Å³ per formula unit, formation energy -1135 kJ/mol

## Crystal structures (±0.05 eV per atom)

Zr6Ni7Al16
Space group Fm-3m (No. 225), 116 atoms in the conventional cell
Cell: a = 12.021 Å
Zr ×24 at 0.5000 0.0000 0.1913; neighbours 8 Al at 2.84–3.05 Å, 5 Ni at 3.09–3.71 Å, 4 Zr at 3.25 Å
Al ×32 at 0.1191 0.1191 0.8809; neighbours 4 Ni at 2.48–2.65 Å, 6 Al at 2.70–2.86 Å, 3 Zr at 3.05 Å
Al ×32 at 0.8338 0.3338 0.1662; neighbours 3 Ni at 2.45 Å, 6 Al at 2.70–2.85 Å, 3 Zr at 2.84 Å
Ni ×4 at 0.5000 0.0000 0.5000; neighbours 8 Al at 2.48 Å, 6 Zr at 3.71 Å
Ni ×24 at 0.2500 0.2500 0.0000; neighbours 8 Al at 2.45–2.65 Å, 4 Zr at 3.09 Å
Volume 434.3 Å³ per formula unit, formation energy -19.00 eV per formula unit
Same arrangement of atoms: Hf6Pd7Al16, Hf6Ni7Ga16, Ti6Co7Al16, Nd6Mn16Ni7

ZrNi2Al5
Space group I4/mmm (No. 139), 16 atoms in the conventional cell
Cell: a = 4.001 Å, c = 14.481 Å
Zr ×2 at 0.0000 0.0000 0.0000; neighbours 12 Al at 2.83–2.93 Å, 2 Ni at 3.46 Å, 4 Zr at 4.00 Å
Al ×2 at 0.0000 0.0000 0.5000; neighbours 4 Zr at 2.83 Å, 8 Al at 2.93 Å
Al ×8 at 0.0000 0.5000 0.6476; neighbours 4 Ni at 2.40–2.59 Å, 7 Al at 2.83–2.96 Å, 2 Zr at 2.93 Å
Ni ×4 at 0.5000 0.5000 0.7390; neighbours 8 Al at 2.40–2.59 Å, 4 Ni at 2.85 Å, 1 Zr at 3.46 Å
Volume 115.9 Å³ per formula unit, formation energy -4.86 eV per formula unit
Same arrangement of atoms: HfNi2Al5

Zr2NiAl3
Space group R-3m (No. 166), 18 atoms in the conventional cell
Cell: a = 5.261 Å, c = 12.376 Å
Zr ×6 at 0.6667 0.3333 0.9596; neighbours 9 Al at 2.98–3.06 Å, 3 Ni at 3.08 Å, 4 Zr at 3.13–3.20 Å
Al ×9 at 0.1667 0.8333 0.8333; neighbours 2 Ni at 2.56 Å, 4 Al at 2.63 Å, 6 Zr at 2.98–3.06 Å
Ni ×3 at 0.3333 0.6667 0.6667; neighbours 6 Al at 2.56 Å, 6 Zr at 3.08 Å
Volume 98.9 Å³ per formula unit, formation energy -3.65 eV per formula unit
Same arrangement of atoms: Mn2Cu3Ga, Y2Mn3Co, Ta2V3Mn, Li2Cu3Ge

Zr5Ni4Al
Space group P4_2/m (No. 84), 20 atoms in the conventional cell
Cell: a = 7.168 Å, c = 6.600 Å
Zr ×4 at 0.8539 0.6858 0.0000; neighbours 6 Ni at 2.66–2.77 Å, 2 Al at 2.98 Å, 9 Zr at 3.30–4.07 Å
Zr ×2 at 0.5000 0.5000 0.7500; neighbours 4 Ni at 2.77 Å, 10 Zr at 3.30 Å
Zr ×4 at 0.6893 0.1498 0.0000; neighbours 6 Ni at 2.64–2.75 Å, 2 Al at 2.97 Å, 9 Zr at 3.30–4.07 Å
Al ×2 at 0.0000 0.0000 0.2500; neighbours 4 Ni at 2.88 Å, 8 Zr at 2.97 Å
Ni ×8 at 0.1334 0.6209 0.7451; neighbours 1 Ni at 2.58 Å, 7 Zr at 2.64–2.77 Å, 1 Al at 2.88 Å
Volume 169.5 Å³ per formula unit, formation energy -4.66 eV per formula unit